## Relaxed crystal structure (computed, ±0.03 eV per atom)

### BAsO4
Space group I-4 (No. 82), 12 atoms in the conventional cell
Cell: a = 4.439 Å, c = 6.799 Å
B ×2 at 0.0000 0.5000 0.7500; neighbours 4 O at 1.47 Å
As ×2 at 0.5000 0.5000 0.5000; neighbours 4 O at 1.68 Å
O ×8 at 0.7748 0.6605 0.6324; neighbours 1 B at 1.47 Å, 1 As at 1.68 Å
Volume 67.0 Å³ per formula unit, formation energy -11.81 eV per formula unit